## Ni–H compounds (calculated, machine-learned potential, ±5 kJ/mol per atom of the compound)

| compound | H per Ni | formation energy per Ni (kJ/mol) | formation energy per H (kJ/mol) |
| --- | --- | --- | --- |
| Ni2H | 0.50 | 0 | 1 |
| NiH | 1.00 | -5 | -5 |

2 Ni2H + H2 → 4 NiH: -21 ± 40 kJ/mol, or -11 per H

## Np–Se compounds (±0.04 eV per atom of the compound)

| compound | Se per Np | formation energy per Np (eV) | formation energy per Se (eV) |
| --- | --- | --- | --- |
| NpSe | 1.00 | -3.27 | -3.27 |
| Np3Se4 | 1.33 | -4.15 | -3.11 |
| Np2Se3 | 1.50 | -4.51 | -3.00 |
| Np3Se5 | 1.67 | -4.66 | -2.79 |
| Np2Se5 | 2.50 | -4.92 | -1.97 |
| NpSe3 | 3.00 | -4.91 | -1.64 |

2 Np3Se4 + Se → 3 Np2Se3: -2.12 ± 0.6 eV, or -2.12 per Se
3 Np2Se3 + Se -> 2 Np3Se5: -0.91 ± 0.6 eV, or -0.91 per Se
2 Np3Se5 + 5 Se → 3 Np2Se5: -1.60 ± 0.8 eV, or -0.32 per Se

## Np–Te compounds (±4 kJ/mol per atom of the compound)

| compound | Te per Np | formation energy per Np (kJ/mol) | formation energy per Te (kJ/mol) |
| --- | --- | --- | --- |
| NpTe | 1.00 | -218 | -218 |
| Np3Te4 | 1.33 | -285 | -214 |
| Np2Te3 | 1.50 | -308 | -205 |
| NpTe2 | 2.00 | -331 | -166 |
| NpTe3 | 3.00 | -353 | -118 |

3 NpTe + Te -> Np3Te4: -201 ± 30 kJ/mol, or -201 per Te
2 Np3Te4 + Te -> 3 Np2Te3: -137 ± 60 kJ/mol, or -137 per Te
Np2Te3 + Te → 2 NpTe2: -47 ± 20 kJ/mol, or -47 per Te
NpTe2 + Te → NpTe3: -22 ± 15 kJ/mol, or -22 per Te

## Os–F compounds (±3 kJ/mol per atom of the compound)

| compound | F per Os | formation energy per Os (kJ/mol) | formation energy per F (kJ/mol) |
| --- | --- | --- | --- |
| OsF5 | 5.00 | -968 | -194 |
| OsF6 | 6.00 | -1074 | -179 |

2 OsF5 + F2 -> 2 OsF6: -212 ± 30 kJ/mol, or -106 per F